# Crystal structures (computed, from a machine-learned potential, ±0.05 eV/atom)

### Na5Ga7H12S13O6
Space group F-43c (No. 219), 344 atoms in the conventional cell
Cell: a = 17.433 Å
Na ×32 at 0.8540 0.6460 0.8540; neighbours 3 O at 2.61 Å, 3 S at 2.84 Å
Na ×8 at 0.7500 0.2500 0.2500; neighbours 6 O at 2.31 Å
Ga ×24 at 0.0000 0.2500 0.5000; neighbours 4 S at 2.28 Å
Ga ×32 at 0.5789 0.5789 0.4211; neighbours 4 S at 2.24–2.38 Å
H ×96 at 0.9170 0.2869 0.2745; neighbours 1 O at 0.98 Å
S ×96 at 0.0089 0.6815 0.8891; neighbours 2 Ga at 2.24–2.28 Å, 1 Na at 2.84 Å
S ×8 at 0.5000 0.5000 0.5000; neighbours 4 Ga at 2.38 Å
O ×48 at 0.8828 0.7500 0.7500; neighbours 2 H at 0.98 Å, 3 Na at 2.31–2.61 Å
Volume 662.3 Å³ per formula unit, formation energy -1.151 eV/atom

### Li2VF6
Space group C2/m (No. 12), 18 atoms in the conventional cell
Cell: a = 9.280 Å, b = 5.474 Å, c = 5.014 Å, β = 113.86 °
Li ×4 at 0.2518 0.0000 0.1100; neighbours 5 F at 1.88–2.05 Å
V ×2 at 0.5000 0.5000 0.5000; neighbours 6 F at 1.78–1.86 Å
F ×8 at 0.3872 0.2715 0.2182; neighbours 1 V at 1.86 Å, 2 Li at 1.88–2.05 Å
F ×4 at 0.8482 0.0000 0.6309; neighbours 1 V at 1.78 Å, 1 Li at 1.88 Å
Volume 116.5 Å³ per formula unit, formation energy -3.062 eV/atom

### Mo15N16
Space group Cm (No. 8), 62 atoms in the conventional cell
Cell: a = 9.923 Å, b = 11.370 Å, c = 7.443 Å, β = 131.79 °
Mo ×4 at 0.3583 0.3778 0.2403; neighbours 6 N at 2.12–2.19 Å, 6 Mo at 2.66–2.89 Å
Mo ×4 at 0.8615 0.3767 0.2429; neighbours 6 N at 2.13–2.21 Å, 6 Mo at 2.67–2.89 Å
Mo ×4 at 0.1321 0.2516 0.2396; neighbours 6 N at 2.12–2.19 Å, 6 Mo at 2.66–2.86 Å
Mo ×4 at 0.6291 0.6269 0.7417; neighbours 6 N at 2.13–2.18 Å, 6 Mo at 2.68–2.88 Å
Mo ×4 at 0.1331 0.6288 0.7422; neighbours 6 N at 2.09–2.21 Å, 4 Mo at 2.64–2.78 Å
Mo ×2 at 0.1399 0.5000 0.2639; neighbours 6 N at 2.08–2.27 Å, 4 Mo at 2.68–2.83 Å
Mo ×2 at 0.8566 0.5000 0.7382; neighbours 6 N at 2.13–2.19 Å, 4 Mo at 2.69–2.84 Å
Mo ×2 at 0.6209 0.5000 0.2183; neighbours 6 N at 2.09–2.23 Å, 4 Mo at 2.67–2.86 Å
Mo ×4 at 0.8586 0.7499 0.7397; neighbours 6 N at 2.13–2.19 Å, 5 Mo at 2.64–2.84 Å
N ×2 at 0.3324 0.5000 0.0006; neighbours 5 Mo at 2.14–2.16 Å
N ×4 at 0.5738 0.3723 0.9801; neighbours 5 Mo at 2.09–2.18 Å
N ×4 at 0.0719 0.3763 0.9779; neighbours 6 Mo at 2.12–2.25 Å
N ×4 at 0.8378 0.7498 0.0071; neighbours 6 Mo at 2.13–2.19 Å
N ×4 at 0.4178 0.7498 0.5040; neighbours 6 Mo at 2.12–2.19 Å
N ×4 at 0.6527 0.6255 0.4737; neighbours 6 Mo at 2.16–2.23 Å
N ×4 at 0.1590 0.6244 0.4857; neighbours 5 Mo at 2.08–2.21 Å
N ×2 at 0.4216 0.5000 0.5028; neighbours 5 Mo at 2.09–2.15 Å
N ×2 at 0.8326 0.5000 0.0019; neighbours 6 Mo at 2.13–2.27 Å
N ×2 at 0.9200 0.5000 0.5066; neighbours 6 Mo at 2.15–2.22 Å
Volume 313.1 Å³ per formula unit, formation energy -0.401 eV/atom

### V3Ni20B6
Space group Fm-3m (No. 225), 116 atoms in the conventional cell
Cell: a = 10.420 Å
V ×4 at 0.0000 0.0000 0.5000; neighbours 12 Ni at 2.51 Å, 6 B at 2.80 Å
V ×8 at 0.2500 0.7500 0.7500; neighbours 16 Ni at 2.38–2.86 Å
Ni ×32 at 0.8820 0.3820 0.6180; neighbours 3 B at 2.10 Å, 1 V at 2.38 Å, 9 Ni at 2.46–2.58 Å
Ni ×48 at 0.6702 0.6702 0.5000; neighbours 2 B at 2.05 Å, 9 Ni at 2.35–2.58 Å, 3 V at 2.51–2.86 Å
B ×24 at 0.0000 0.5000 0.7314; neighbours 8 Ni at 2.05–2.10 Å, 1 V at 2.80 Å
Volume 282.8 Å³ per formula unit, formation energy -0.298 eV/atom
Same arrangement of atoms: Mg3Ni20P6, Ti3Co20B6, Hf3Ni20B6, Sm3Pd20P6

### LiCa2In
Space group Fm-3m (No. 225), 16 atoms in the conventional cell
Cell: a = 7.691 Å
Li ×4 at 0.5000 0.5000 0.0000; neighbours 8 Ca at 3.33 Å
Ca ×8 at 0.7500 0.7500 0.7500; neighbours 4 In at 3.33 Å, 4 Li at 3.33 Å, 6 Ca at 3.85 Å
In ×4 at 0.0000 0.5000 0.0000; neighbours 8 Ca at 3.33 Å
Volume 113.8 Å³ per formula unit, formation energy -0.328 eV/atom
Same arrangement of atoms: BeCo2Ge, Lu2PdZn, Sr2HgTl, LiMg2Si

### Sb2S5
Space group P-1 (No. 2), 28 atoms in the conventional cell
Cell: a = 7.056 Å, b = 8.318 Å, c = 13.141 Å, α = 100.94 °, β = 102.61 °, γ = 94.30 °
Sb ×2 at 0.2042 0.9924 0.4522; neighbours 3 S at 2.45–2.55 Å
Sb ×2 at 0.5329 0.4522 0.6285; neighbours 5 S at 2.38–2.60 Å
Sb ×2 at 0.2401 0.7209 0.1319; neighbours 4 S at 2.28–2.46 Å
Sb ×2 at 0.8174 0.7729 0.8726; neighbours 3 S at 2.52–2.55 Å
S ×2 at 0.4763 0.8085 0.2978; neighbours 2 Sb at 2.39–2.54 Å
S ×2 at 0.8609 0.5630 0.7169; neighbours 2 Sb at 2.38–2.52 Å
S ×2 at 0.4687 0.7981 0.7865; neighbours 1 S at 2.03 Å, 1 Sb at 2.52 Å
S ×2 at 0.9338 0.7816 0.1826; neighbours 1 S at 2.05 Å, 1 Sb at 2.46 Å
S ×2 at 0.3362 0.5627 0.7489; neighbours 1 S at 2.03 Å, 1 Sb at 2.42 Å
S ×2 at 0.0272 0.0188 0.2664; neighbours 1 S at 2.05 Å, 1 Sb at 2.55 Å
S ×2 at 0.9519 0.7807 0.4660; neighbours 2 Sb at 2.45–2.47 Å
S ×2 at 0.4842 0.7093 0.5444; neighbours 2 Sb at 2.38–2.60 Å
S ×2 at 0.7311 0.5432 0.9648; neighbours 2 Sb at 2.37–2.55 Å
S ×2 at 0.3007 0.8906 0.0226; neighbours 1 Sb at 2.28 Å
Volume 183.4 Å³ per formula unit, formation energy -0.069 eV/atom

### Li2SnB2O6
Space group P2_1 (No. 4), 44 atoms in the conventional cell
Cell: a = 5.144 Å, b = 8.862 Å, c = 10.078 Å, β = 92.48 °
Li ×2 at 0.9476 0.3437 0.3878; neighbours 5 O at 1.98–2.44 Å
Li ×2 at 0.9510 0.0282 0.8532; neighbours 5 O at 1.92–2.42 Å
Li ×2 at 0.4232 0.4846 0.3324; neighbours 4 O at 1.90–2.21 Å
Li ×2 at 0.3813 0.4568 0.9240; neighbours 4 O at 1.85–2.12 Å
Sn ×2 at 0.8760 0.6969 0.8813; neighbours 6 O at 1.99–2.19 Å
Sn ×2 at 0.4055 0.8291 0.3770; neighbours 5 O at 1.95–2.07 Å
B ×2 at 0.9220 0.6681 0.3653; neighbours 3 O at 1.34–1.40 Å
B ×2 at 0.8975 0.3538 0.8814; neighbours 3 O at 1.37 Å
B ×2 at 0.4198 0.1683 0.3787; neighbours 3 O at 1.36–1.40 Å
B ×2 at 0.4199 0.7999 0.8746; neighbours 3 O at 1.36–1.38 Å
O ×2 at 0.8250 0.6840 0.6811; neighbours 1 B at 1.38 Å, 1 Li at 1.98 Å, 1 Sn at 2.03 Å
O ×2 at 0.8309 0.3424 0.1507; neighbours 1 B at 1.36 Å, 2 Li at 1.99–2.44 Å, 1 Sn at 2.02 Å
O ×2 at 0.9280 0.0495 0.6620; neighbours 1 B at 1.34 Å, 3 Li at 1.90–2.00 Å
O ×2 at 0.9824 0.9897 0.0915; neighbours 1 B at 1.38 Å, 2 Li at 1.89–2.42 Å, 1 Sn at 1.99 Å
O ×2 at 0.9690 0.7261 0.0790; neighbours 1 B at 1.37 Å, 1 Li at 1.92 Å, 1 Sn at 2.05 Å
O ×2 at 0.0261 0.8078 0.4036; neighbours 1 B at 1.40 Å, 1 Sn at 1.99 Å, 1 Li at 2.12 Å
O ×2 at 0.3493 0.1592 0.6455; neighbours 1 B at 1.40 Å, 1 Li at 1.95 Å, 1 Sn at 1.98 Å
O ×2 at 0.3483 0.8479 0.1774; neighbours 1 B at 1.37 Å, 1 Li at 2.01 Å, 1 Sn at 2.03 Å
O ×2 at 0.3717 0.3979 0.1272; neighbours 1 B at 1.38 Å, 3 Li at 2.04–2.21 Å, 1 Sn at 2.19 Å
O ×2 at 0.4606 0.5335 0.5977; neighbours 1 B at 1.36 Å, 1 Sn at 1.95 Å
O ×2 at 0.4491 0.7998 0.5810; neighbours 1 B at 1.40 Å, 2 Li at 1.96–2.11 Å, 1 Sn at 2.07 Å
O ×2 at 0.4912 0.6529 0.9002; neighbours 1 B at 1.37 Å, 1 Li at 1.85 Å, 1 Sn at 2.03 Å
Volume 114.7 Å³ per formula unit, formation energy -2.407 eV/atom

### Mg6CrW
Space group Amm2 (No. 38), 16 atoms in the conventional cell
Cell: a = 4.761 Å, b = 5.912 Å, c = 10.846 Å
Mg ×4 at 0.5000 0.7388 0.0793; neighbours 8 Mg at 2.82–3.11 Å, 2 Cr at 2.84–3.34 Å, 2 W at 3.02 Å
Mg ×2 at 0.5000 0.0000 0.3278; neighbours 10 Mg at 2.93–3.11 Å, 2 Cr at 2.97 Å
Mg ×4 at 0.0000 0.2566 0.4234; neighbours 8 Mg at 2.88–3.13 Å, 2 W at 2.91–3.27 Å, 2 Cr at 3.06 Å
Mg ×2 at 0.0000 0.0000 0.1704; neighbours 10 Mg at 2.93–3.13 Å, 2 W at 2.96 Å
Cr ×2 at 0.5000 0.5000 0.3062; neighbours 2 W at 2.69 Å, 10 Mg at 2.84–3.34 Å
W ×2 at 0.0000 0.5000 0.1904; neighbours 2 Cr at 2.69 Å, 10 Mg at 2.91–3.27 Å
Volume 152.7 Å³ per formula unit, formation energy 0.373 eV/atom

* * *

# QGaH4, Q = K, Rb and Cs, space group Pnma (No. 62) (±5 kJ/mol per atom)

| compound | a (Å) | b (Å) | c (Å) | volume per formula unit (Å³) | Q–H distance (Å) | energy of formation (kJ/mol) |
| --- | --- | --- | --- | --- | --- | --- |
| KGaH4 | 8.832 | 5.473 | 7.140 | 86.3 | 2.71 | -129 |
| RbGaH4 | 9.253 | 5.625 | 7.420 | 96.6 | 2.84 | -134 |
| CsGaH4 | 9.846 | 5.794 | 7.747 | 110.5 | 3.03 | -145 |

* * *

# Crystal structures (±0.05 eV/atom)

K3Ga
Space group I4/mmm (No. 139), 8 atoms in the conventional cell
Cell: a = 5.756 Å, c = 10.778 Å
K ×4 at 0.0000 0.5000 0.2500; neighbours 4 Ga at 3.94 Å, 8 K at 3.94–4.07 Å
K ×2 at 0.5000 0.5000 0.0000; neighbours 8 K at 3.94 Å
Ga ×2 at 0.5000 0.5000 0.5000; neighbours 8 K at 3.94 Å
Volume 178.5 Å³ per formula unit, formation energy 0.191 eV/atom

KGa
Space group Pnma (No. 62), 8 atoms in the conventional cell
Cell: a = 9.974 Å, b = 4.475 Å, c = 6.399 Å
K ×4 at 0.1749 0.7500 0.4306; neighbours 7 Ga at 3.54–3.78 Å, 8 K at 4.18–4.47 Å
Ga ×4 at 0.5199 0.7500 0.5662; neighbours 2 Ga at 2.43 Å, 7 K at 3.54–3.78 Å
Volume 71.4 Å³ per formula unit, formation energy -0.040 eV/atom

K3Ga
Space group Pm-3m (No. 221), 4 atoms in the conventional cell
Cell: a = 5.660 Å
K ×3 at 0.0000 0.5000 0.0000; neighbours 4 Ga at 4.00 Å, 8 K at 4.00 Å
Ga ×1 at 0.5000 0.5000 0.5000; neighbours 12 K at 4.00 Å
Volume 181.3 Å³ per formula unit, formation energy 0.200 eV/atom
Same arrangement of atoms: SrPb3, Ca3Zn, Sm3Er, Nb3Cr

K2Ga3
Space group I4/mmm (No. 139), 20 atoms in the conventional cell
Cell: a = 6.095 Å, c = 14.612 Å
K ×4 at 0.0000 0.0000 0.3901; neighbours 5 K at 3.21–3.67 Å, 9 Ga at 3.64–3.66 Å
K ×4 at 0.0000 0.5000 0.2500; neighbours 8 Ga at 3.44–3.86 Å, 8 K at 3.67–4.31 Å
Ga ×8 at 0.0000 0.2951 0.0000; neighbours 5 Ga at 2.50–2.74 Å, 6 K at 3.66–3.86 Å
Ga ×4 at 0.0000 0.0000 0.1410; neighbours 4 Ga at 2.74 Å, 5 K at 3.44–3.64 Å
Volume 135.7 Å³ per formula unit, formation energy -0.180 eV/atom
Same arrangement of atoms: Cs2In3, Rb2In3

KMg6Ga
Space group Pm (No. 6), 8 atoms in the conventional cell
Cell: a = 6.174 Å, b = 4.927 Å, c = 7.012 Å, β = 105.56 °
K ×1 at 0.8745 0.5000 0.5805; neighbours 2 Ga at 3.27–3.77 Å, 11 Mg at 3.44–3.58 Å, 2 K at 4.93 Å
Mg ×1 at 0.8454 0.5000 0.0741; neighbours 1 Ga at 2.80 Å, 10 Mg at 2.96–3.51 Å, 2 K at 3.51 Å
Mg ×1 at 0.3423 0.5000 0.2174; neighbours 1 Ga at 2.84 Å, 8 Mg at 2.96–3.51 Å, 1 K at 3.58 Å
Mg ×1 at 0.5922 0.0000 0.7599; neighbours 2 Ga at 2.82 Å, 6 Mg at 3.20–3.39 Å, 2 K at 3.44 Å
Mg ×1 at 0.1483 0.0000 0.9207; neighbours 2 Ga at 3.08 Å, 8 Mg at 3.19–3.44 Å, 2 K at 3.53 Å
Mg ×1 at 0.6298 0.0000 0.2336; neighbours 8 Mg at 3.02–3.32 Å, 2 K at 3.51 Å
Mg ×1 at 0.1629 0.0000 0.3830; neighbours 8 Mg at 3.06–3.51 Å, 2 K at 3.53 Å
Ga ×1 at 0.4046 0.5000 0.8307; neighbours 6 Mg at 2.80–3.08 Å, 2 K at 3.27–3.77 Å
Volume 205.5 Å³ per formula unit, formation energy 0.118 eV/atom

KMg14Ga
Space group Amm2 (No. 38), 32 atoms in the conventional cell
Cell: a = 10.432 Å, b = 6.461 Å, c = 11.265 Å
K ×2 at 0.5000 0.5000 0.6755; neighbours 10 Mg at 3.23–3.32 Å, 2 Ga at 3.24 Å
Mg ×2 at 0.0000 0.5000 0.6658; neighbours 12 Mg at 3.14–3.27 Å
Mg ×2 at 0.0000 0.0000 0.6683; neighbours 12 Mg at 3.14–3.30 Å
Mg ×4 at 0.5000 0.7560 0.4255; neighbours 1 Ga at 2.99 Å, 8 Mg at 3.15–3.32 Å, 2 K at 3.23–3.27 Å
Mg ×4 at 0.0000 0.7443 0.4161; neighbours 12 Mg at 3.09–3.33 Å
Mg ×8 at 0.2429 0.7552 0.5815; neighbours 10 Mg at 3.14–3.33 Å, 1 Ga at 3.21 Å, 1 K at 3.32 Å
Mg ×4 at 0.2362 0.0000 0.3380; neighbours 11 Mg at 3.09–3.33 Å, 1 K at 3.31 Å
Mg ×4 at 0.2649 0.5000 0.3289; neighbours 11 Mg at 3.15–3.33 Å, 1 Ga at 3.17 Å
Ga ×2 at 0.5000 0.0000 0.6506; neighbours 8 Mg at 2.99–3.21 Å, 2 K at 3.24 Å
Volume 379.6 Å³ per formula unit, formation energy 0.079 eV/atom

* * *

# Polymorphs of KGaP2H2 (±7 meV/atom)

1) Pnma, 116.8 Å³ per formula unit, relative energy 0 meV/atom; a = 11.885 Å, b = 5.290 Å, c = 7.431 Å
   K (0.203, 0.750, 0.714): 4 H at 2.66–3.22 Å, 6 P at 3.28–3.44 Å
   Ga (0.991, 0.750, 0.171): 2 H at 1.57–1.59 Å, 2 P at 2.41 Å
   P (0.063, 0.461, 0.393): 2 P at 2.22–2.24 Å, 1 Ga at 2.41 Å, 3 K at 3.28–3.44 Å
   H (0.358, 0.750, 0.359): 1 Ga at 1.59 Å, 3 K at 2.95–3.22 Å
   H (0.068, 0.750, 1.000): 1 Ga at 1.57 Å, 1 K at 2.66 Å

2) Pnma, 127.9 Å³ per formula unit, relative energy 98 meV/atom; a = 9.608 Å, b = 8.547 Å, c = 6.229 Å
   K (0.709, 0.750, 0.785): 3 H at 2.68–2.88 Å, 6 P at 3.29–3.62 Å
   Ga (0.440, 0.750, 0.228): 2 H at 1.58 Å, 2 P at 2.39 Å
   P (0.559, 0.526, 0.369): 1 P at 2.04 Å, 1 Ga at 2.39 Å, 3 K at 3.29–3.62 Å
   H (0.782, 0.750, 0.201): 1 Ga at 1.58 Å, 1 K at 2.68 Å
   H (0.457, 0.750, 0.974): 1 Ga at 1.60 Å, 2 K at 2.68–2.88 Å

* * *

# Polymorphs of K3Ga (±0.6 kcal/mol)

1) Pm-3m, 181.3 Å³ per formula unit, relative energy 0.8 kcal/mol; a = 5.660 Å
   K (0.000, 0.500, 0.000): 4 Ga at 4.00 Å, 8 K at 4.00 Å
   Ga (0.500, 0.500, 0.500): 12 K at 4.00 Å
2) Fm-3m, 177.1 Å³ per formula unit, relative energy 0.3 kcal/mol; a = 8.915 Å
   K (0.250, 0.750, 0.750): 10 K at 3.86–4.46 Å, 4 Ga at 3.86 Å
   K (0.000, 0.000, 0.500): 8 K at 3.86 Å
   Ga (0.500, 0.000, 0.500): 8 K at 3.86 Å
3) I4/mmm, 178.5 Å³ per formula unit, relative energy 0.0 kcal/mol; a = 5.756 Å, c = 10.778 Å
   K (0.000, 0.500, 0.250): 4 Ga at 3.94 Å, 8 K at 3.94–4.07 Å
   K (0.500, 0.500, 0.000): 8 K at 3.94 Å
   Ga (0.500, 0.500, 0.500): 8 K at 3.94 Å